Crystal structures (calculated, ±0.05 eV per atom)

### CuDy3GeSe7
Space group P6_3 (No. 173), 24 atoms in the conventional cell
Cell: a = 10.235 Å, c = 5.995 Å
Dy ×6 at 0.3567 0.1344 0.9215
Cu ×2 at 0.0000 0.0000 0.9727
Ge ×2 at 0.3333 0.6667 0.8370
Se ×6 at 0.1016 0.8382 0.9510
Se ×6 at 0.4241 0.9064 0.6736
Se ×2 at 0.6667 0.3333 0.7231
Volume 271.9 Å³ per formula unit, formation energy -18.26 eV per formula unit

### DyCu2In3
Space group P6/mmm (No. 191), 6 atoms in the conventional cell
Cell: a = 5.733 Å, c = 4.188 Å
Dy ×1 at 0.0000 0.0000 0.0000
In ×3 at 0.0000 0.5000 0.5000
Cu ×2 at 0.3333 0.6667 0.0000
Volume 119.2 Å³ per formula unit, formation energy -1.50 eV per formula unit

### Dy2CuIn3
Space group P3m1 (No. 156), 6 atoms in the conventional cell
Cell: a = 4.648 Å, c = 7.351 Å
Dy ×1 at 0.6667 0.3333 0.2742
Dy ×1 at 0.6667 0.3333 0.7371
In ×1 at 0.0000 0.0000 0.5181
In ×1 at 0.0000 0.0000 0.9515
In ×1 at 0.3333 0.6667 0.0623
Cu ×1 at 0.3333 0.6667 0.4568
Volume 137.5 Å³ per formula unit, formation energy -3.29 eV per formula unit

### DyCuIn
Space group P-62m (No. 189), 9 atoms in the conventional cell
Cell: a = 7.350 Å, c = 3.935 Å
Dy ×3 at 0.4111 0.0000 0.0000
In ×3 at 0.7468 0.0000 0.5000
Cu ×1 at 0.0000 0.0000 0.0000
Cu ×2 at 0.3333 0.6667 0.5000
Volume 61.4 Å³ per formula unit, formation energy -1.55 eV per formula unit

### DyCu5In7
Space group Imm2 (No. 44), 26 atoms in the conventional cell
Cell: a = 5.492 Å, b = 9.278 Å, c = 9.241 Å
Dy ×2 at 0.5000 0.5000 0.5003
In ×2 at 0.5000 0.5000 0.8448
In ×2 at 0.5000 0.5000 0.1639
In ×4 at 0.0000 0.3381 0.0122
In ×2 at 0.0000 0.5000 0.7300
In ×4 at 0.5000 0.8069 0.9869
Cu ×8 at 0.2562 0.7451 0.2496
Cu ×2 at 0.0000 0.5000 0.2648
Volume 235.4 Å³ per formula unit, formation energy -2.72 eV per formula unit

### DyCu4In
Space group F-43m (No. 216), 24 atoms in the conventional cell
Cell: a = 7.174 Å
Dy ×4 at 0.0000 0.0000 0.0000
In ×4 at 0.7500 0.7500 0.7500
Cu ×16 at 0.6246 0.8754 0.1246
Volume 92.3 Å³ per formula unit, formation energy -1.93 eV per formula unit

### Dy2IrCu
Space group Fm-3m (No. 225), 16 atoms in the conventional cell
Cell: a = 6.819 Å
Dy ×8 at 0.7500 0.2500 0.2500
Cu ×4 at 0.0000 0.0000 0.5000
Ir ×4 at 0.5000 0.5000 0.0000
Volume 79.3 Å³ per formula unit, formation energy -2.35 eV per formula unit

### K2Cu4Dy4Se9
Space group C2/m (No. 12), 38 atoms in the conventional cell
Cell: a = 14.162 Å, b = 4.099 Å, c = 16.356 Å, β = 109.49 °
K ×4 at 0.4673 0.5000 0.2312
Dy ×4 at 0.7680 0.0000 0.3950
Dy ×4 at 0.6547 0.0000 0.0558
Cu ×4 at 0.5742 0.0000 0.4696
Cu ×4 at 0.7408 0.5000 0.2293
Se ×4 at 0.6377 0.5000 0.4230
Se ×4 at 0.8928 0.5000 0.3701
Se ×4 at 0.6431 0.0000 0.2221
Se ×4 at 0.8016 0.5000 0.1042
Se ×2 at 0.5000 0.5000 0.0000
Volume 447.5 Å³ per formula unit, formation energy -29.28 eV per formula unit